Crystal structures (computed, ±0.03 eV per atom)

Cs2CuSbBr6
Space group Fm-3m (No. 225), 40 atoms in the conventional cell
Cell: a = 10.827 Å
Cs ×8 at 0.7500 0.2500 0.7500; neighbours 12 Br at 3.83 Å
Cu ×4 at 0.5000 0.0000 0.5000; neighbours 6 Br at 2.64 Å
Sb ×4 at 0.5000 0.0000 0.0000; neighbours 6 Br at 2.78 Å
Br ×24 at 0.7566 0.0000 0.0000; neighbours 1 Cu at 2.64 Å, 1 Sb at 2.78 Å, 4 Cs at 3.83 Å
Volume 317.3 Å³ per formula unit, formation energy -12.25 eV per formula unit
Same arrangement of atoms: Sr2CrUO6, Ca2LaSbO6, Sr2CaWO6, NaSr2IO6

---

CsDyBr3
Space group P4/mbm (No. 127), 10 atoms in the conventional cell
Cell: a = 7.981 Å, c = 5.883 Å
Cs ×2 at 0.0000 0.5000 0.5000; neighbours 12 Br at 3.63–4.58 Å
Dy ×2 at 0.5000 0.5000 0.0000; neighbours 6 Br at 2.91–2.94 Å
Br ×2 at 0.5000 0.5000 0.5000; neighbours 2 Dy at 2.94 Å, 4 Cs at 3.99 Å
Br ×4 at 0.8116 0.3116 0.0000; neighbours 2 Dy at 2.91 Å, 4 Cs at 3.63–4.58 Å
Volume 187.4 Å³ per formula unit, formation energy -10.13 eV per formula unit
Same arrangement of atoms: LaMnO3

---

Cs3Er2Br9
Space group R-3c (No. 167), 84 atoms in the conventional cell
Cell: a = 13.434 Å, c = 19.057 Å
Cs ×18 at 0.6619 0.6619 0.2500; neighbours 12 Br at 3.81–3.94 Å
Er ×12 at 0.3333 0.6667 0.5178; neighbours 6 Br at 2.67–2.86 Å
Br ×18 at 0.4912 0.8245 0.9167; neighbours 2 Er at 2.86 Å, 4 Cs at 3.94 Å
Br ×36 at 0.3399 0.8469 0.0818; neighbours 1 Er at 2.67 Å, 4 Cs at 3.81–3.90 Å
Volume 496.4 Å³ per formula unit, formation energy -30.60 eV per formula unit
Same arrangement of atoms: Cs3Tl2Cl9, Cs3Sc2Cl9, Cs3In2Cl9, Sr3W2O9

---

CsErTa6Br18
Space group P-31c (No. 163), 52 atoms in the conventional cell
Cell: a = 9.620 Å, c = 18.010 Å
Cs ×2 at 0.6667 0.3333 0.2500; neighbours 12 Br at 3.90–3.99 Å
Er ×2 at 0.6667 0.3333 0.7500; neighbours 6 Br at 2.79 Å
Ta ×12 at 0.8474 0.8104 0.9345; neighbours 5 Br at 2.58–2.89 Å, 2 Ta at 2.89 Å
Br ×12 at 0.0804 0.4491 0.3389; neighbours 1 Er at 2.79 Å, 1 Ta at 2.89 Å, 1 Cs at 3.90 Å
Br ×12 at 0.5754 0.7210 0.9990; neighbours 2 Ta at 2.59 Å
Br ×12 at 0.2351 0.1906 0.3378; neighbours 2 Ta at 2.58 Å, 1 Cs at 3.99 Å
Volume 721.8 Å³ per formula unit, formation energy -33.74 eV per formula unit
Same arrangement of atoms: CsLaTa6Br18, CsTiNb6Cl18


CsEuBr3
Space group Pnma (No. 62), 20 atoms in the conventional cell
Cell: a = 8.376 Å, b = 11.649 Å, c = 8.027 Å
Cs ×4 at 0.4365 0.7500 0.5192; neighbours 9 Br at 3.60–4.53 Å
Eu ×4 at 0.5000 0.5000 0.0000; neighbours 6 Br at 2.98–3.00 Å
Br ×8 at 0.2013 0.5401 0.8026; neighbours 2 Eu at 2.99 Å, 3 Cs at 3.60–3.97 Å
Br ×4 at 0.4868 0.2500 0.9220; neighbours 2 Eu at 2.98 Å, 3 Cs at 3.60–4.53 Å
Volume 195.8 Å³ per formula unit, formation energy -11.44 eV per formula unit

CsBr2F
Space group P4/mmm (No. 123), 4 atoms in the conventional cell
Cell: a = 4.163 Å, c = 7.323 Å
Cs ×1 at 0.5000 0.5000 0.0000; neighbours 4 F at 2.94 Å, 8 Br at 3.86 Å
Br ×2 at 0.0000 0.0000 0.3410; neighbours 1 Br at 2.33 Å, 4 Cs at 3.86 Å
F ×1 at 0.0000 0.0000 0.0000; neighbours 4 Cs at 2.94 Å
Volume 126.9 Å³ per formula unit, formation energy -5.91 eV per formula unit

CsBrF6
Space group R-3 (No. 148), 24 atoms in the conventional cell
Cell: a = 7.783 Å, c = 7.905 Å
Cs ×3 at 0.0000 0.0000 0.5000; neighbours 12 F at 3.09–3.23 Å
Br ×3 at 0.3333 0.6667 0.6667; neighbours 6 F at 1.86 Å
F ×18 at 0.2812 0.4525 0.5285; neighbours 1 Br at 1.86 Å, 2 Cs at 3.09–3.23 Å
Volume 138.2 Å³ per formula unit, formation energy -11.47 eV per formula unit

Cs2XeBr4F28
Space group Pnma (No. 62), 140 atoms in the conventional cell
Cell: a = 11.999 Å, b = 12.385 Å, c = 15.476 Å
Cs ×8 at 0.0415 0.4819 0.1736; neighbours 15 F at 3.04–3.60 Å
Xe ×4 at 0.9165 0.7500 0.0226; neighbours 8 F at 1.96–2.09 Å
Br ×4 at 0.6727 0.2500 0.7719; neighbours 5 F at 1.69–1.78 Å
Br ×8 at 0.7956 0.5096 0.5440; neighbours 5 F at 1.70–1.79 Å
Br ×4 at 0.8158 0.2500 0.3209; neighbours 5 F at 1.70–1.79 Å
F ×4 at 0.4740 0.2500 0.6164; neighbours 1 Xe at 1.96 Å, 2 Cs at 3.44 Å
F ×8 at 0.8065 0.8490 0.9538; neighbours 1 Xe at 2.09 Å, 1 Cs at 3.15 Å
F ×8 at 0.0004 0.1138 0.9891; neighbours 1 Xe at 1.97 Å, 2 Cs at 3.04–3.13 Å
F ×8 at 0.2933 0.0840 0.3847; neighbours 1 Br at 1.79 Å, 1 Cs at 3.22 Å
F ×8 at 0.2274 0.9296 0.0452; neighbours 1 Br at 1.77 Å, 1 Cs at 3.18 Å
F ×8 at 0.8415 0.8506 0.1138; neighbours 1 Xe at 2.09 Å, 1 Cs at 3.30 Å
F ×4 at 0.9823 0.7500 0.9059; neighbours 1 Xe at 1.97 Å, 2 Cs at 3.14 Å
F ×8 at 0.3992 0.4599 0.0263; neighbours 1 Br at 1.76 Å
F ×8 at 0.4294 0.6487 0.2073; neighbours 1 Br at 1.78 Å, 1 Cs at 3.08 Å
F ×8 at 0.8814 0.4745 0.6341; neighbours 1 Br at 1.79 Å, 1 Cs at 3.16 Å
F ×4 at 0.8703 0.2500 0.2195; neighbours 1 Br at 1.70 Å, 2 Cs at 3.60 Å
F ×4 at 0.6847 0.2500 0.2663; neighbours 1 Br at 1.79 Å, 2 Cs at 3.47 Å
F ×4 at 0.6872 0.2500 0.8804; neighbours 1 Br at 1.69 Å
F ×8 at 0.2218 0.8508 0.2253; neighbours 1 Br at 1.78 Å, 1 Cs at 3.10 Å
F ×8 at 0.8218 0.3926 0.3075; neighbours 1 Br at 1.78 Å, 2 Cs at 3.53–3.55 Å
F ×4 at 0.9575 0.2500 0.3535; neighbours 1 Br at 1.77 Å
F ×8 at 0.3723 0.8754 0.9560; neighbours 1 Br at 1.70 Å
Volume 575.0 Å³ per formula unit, formation energy -37.04 eV per formula unit

Cs3FeBr5
Space group I4/mcm (No. 140), 36 atoms in the conventional cell
Cell: a = 9.429 Å, c = 15.219 Å
Cs ×8 at 0.6573 0.1573 0.0000; neighbours 8 Br at 3.52–3.71 Å
Cs ×4 at 0.0000 0.0000 0.2500; neighbours 10 Br at 3.80–3.89 Å
Fe ×4 at 0.5000 0.0000 0.2500; neighbours 4 Br at 2.44 Å
Br ×16 at 0.6469 0.1469 0.3452; neighbours 1 Fe at 2.44 Å, 5 Cs at 3.52–3.89 Å
Br ×4 at 0.0000 0.0000 0.5000; neighbours 6 Cs at 3.56–3.80 Å
Volume 338.3 Å³ per formula unit, formation energy -15.19 eV per formula unit

Cs3GaBr6
Space group Fm-3m (No. 225), 40 atoms in the conventional cell
Cell: a = 11.588 Å
Cs ×8 at 0.7500 0.7500 0.2500; neighbours 12 Br at 4.12 Å
Cs ×4 at 0.0000 0.0000 0.0000; neighbours 6 Br at 3.28 Å
Ga ×4 at 0.5000 0.0000 0.0000; neighbours 6 Br at 2.51 Å
Br ×24 at 0.7167 0.0000 0.0000; neighbours 1 Ga at 2.51 Å, 5 Cs at 3.28–4.12 Å
Volume 389.0 Å³ per formula unit, formation energy -15.89 eV per formula unit